Crystal structures (calculated, ±0.9 kcal/mol per atom)

### KU2P3O12
Space group Cc (No. 9), 72 atoms in the conventional cell
Cell: a = 17.387 Å, b = 6.748 Å, c = 7.986 Å, β = 101.87 °
K ×4 at 0.9887 0.3994 0.7000
U ×4 at 0.6538 0.5941 0.5352
U ×4 at 0.8460 0.0938 0.9659
P ×4 at 0.5000 0.4019 0.7490
P ×4 at 0.8101 0.5891 0.8182
P ×4 at 0.6901 0.0893 0.6848
O ×4 at 0.7241 0.5486 0.8312
O ×4 at 0.7762 0.0476 0.6715
O ×4 at 0.5722 0.5339 0.7454
O ×4 at 0.9269 0.0301 0.7543
O ×4 at 0.6410 0.9019 0.6567
O ×4 at 0.8594 0.4018 0.8459
O ×4 at 0.7977 0.6529 0.6276
O ×4 at 0.7035 0.1529 0.8759
O ×4 at 0.6537 0.2582 0.5707
O ×4 at 0.8478 0.7549 0.9351
O ×4 at 0.5270 0.7240 0.4093
O ×4 at 0.9732 0.2186 0.0854
Volume 229.2 Å³ per formula unit, formation energy -1268 kcal/mol

---

### KU2P3O14
Space group Pbcn (No. 60), 80 atoms in the conventional cell
Cell: a = 10.514 Å, b = 10.323 Å, c = 11.158 Å
K ×4 at 0.5000 0.3911 0.2500
U ×8 at 0.3070 0.6747 0.0957
P ×4 at 0.0000 0.5795 0.7500
P ×8 at 0.1861 0.4253 0.8826
O ×8 at 0.2688 0.4329 0.7717
O ×8 at 0.1536 0.7472 0.1065
O ×8 at 0.4515 0.9852 0.8505
O ×8 at 0.0394 0.1024 0.0926
O ×8 at 0.6555 0.2119 0.0794
O ×8 at 0.3909 0.8458 0.2001
O ×8 at 0.7635 0.5080 0.5171
Volume 302.8 Å³ per formula unit, formation energy -1322 kcal/mol

---

### KUP3O11
Space group P2_1/m (No. 11), 128 atoms in the conventional cell
Cell: a = 8.434 Å, b = 15.065 Å, c = 14.689 Å, β = 91.73 °
K ×2 at 0.1633 0.2500 0.2408
K ×2 at 0.3802 0.7500 0.8139
K ×2 at 0.1761 0.7500 0.2703
K ×2 at 0.3113 0.2500 0.6731
U ×4 at 0.4186 0.5054 0.2606
U ×2 at 0.3530 0.2500 0.9632
U ×2 at 0.0871 0.7500 0.5497
P ×4 at 0.2068 0.5271 0.6001
P ×2 at 0.9217 0.2500 0.9745
P ×4 at 0.7635 0.9827 0.1106
P ×4 at 0.7398 0.6046 0.5418
P ×4 at 0.3039 0.8930 0.0365
P ×4 at 0.0195 0.4418 0.7433
P ×2 at 0.5146 0.7500 0.5498
O ×4 at 0.3970 0.1680 0.4986
O ×4 at 0.6733 0.5301 0.5941
O ×4 at 0.3624 0.3953 0.2296
O ×4 at 0.8641 0.6607 0.5871
O ×4 at 0.4686 0.8826 0.2898
O ×4 at 0.8018 0.4451 0.0362
O ×2 at 0.6946 0.7500 0.9194
O ×4 at 0.4268 0.6591 0.9889
O ×2 at 0.9002 0.2500 0.0733
O ×4 at 0.2715 0.1027 0.9355
O ×4 at 0.3664 0.9619 0.6433
O ×4 at 0.1526 0.9014 0.5369
O ×4 at 0.8063 0.9328 0.4493
O ×2 at 0.0798 0.2500 0.9330
O ×4 at 0.1025 0.1424 0.7298
O ×2 at 0.3513 0.7500 0.5075
O ×2 at 0.1410 0.7500 0.6687
O ×4 at 0.8428 0.4419 0.7379
O ×2 at 0.4221 0.2500 0.8500
O ×4 at 0.6464 0.4812 0.1745
O ×4 at 0.9241 0.0172 0.3255
O ×2 at 0.9755 0.2500 0.5670
O ×2 at 0.5417 0.7500 0.6488
O ×4 at 0.8275 0.3302 0.9235
O ×4 at 0.9342 0.9837 0.1595
O ×4 at 0.3576 0.5468 0.1107
Volume 233.2 Å³ per formula unit, formation energy -1005 kcal/mol